## Relaxed crystal structures (calculated, ±5 kJ/mol per atom)

Li10SnP2S12
Space group P1 (No. 1), 50 atoms in the conventional cell
Cell: a = 8.662 Å, b = 8.715 Å, c = 12.932 Å, α = 89.32 °, β = 89.36 °, γ = 89.71 °
Li ×1 at 0.0261 0.4811 0.9525; neighbours 5 S at 2.47–2.90 Å
Li ×1 at 0.0223 0.4810 0.4360; neighbours 6 S at 2.49–2.91 Å
Li ×1 at 0.4750 0.0309 0.5490; neighbours 5 S at 2.52–2.91 Å
Li ×1 at 0.5331 0.9923 0.0560; neighbours 6 S at 2.56–2.84 Å
Li ×1 at 0.7454 0.7232 0.1587; neighbours 4 S at 2.37–2.48 Å
Li ×1 at 0.2450 0.2391 0.3185; neighbours 4 S at 2.39–2.51 Å
Li ×1 at 0.7899 0.1789 0.7463; neighbours 4 S at 2.38–2.60 Å
Li ×1 at 0.6819 0.2930 0.2424; neighbours 4 S at 2.38–2.69 Å
Li ×1 at 0.2559 0.7733 0.3340; neighbours 4 S at 2.36–2.48 Å
Li ×1 at 0.5293 0.4910 0.7570; neighbours 4 S at 2.44–2.63 Å
Li ×1 at 0.7760 0.7818 0.3698; neighbours 4 S at 2.38–2.67 Å
Li ×1 at 0.2571 0.7408 0.8373; neighbours 4 S at 2.47–2.56 Å
Li ×1 at 0.7617 0.2523 0.9952; neighbours 4 S at 2.41–2.53 Å
Li ×1 at 0.2488 0.8152 0.0773; neighbours 4 S at 2.37–2.57 Å
Li ×1 at 0.2370 0.2644 0.6956; neighbours 4 S at 2.36–2.42 Å
Li ×1 at 0.8247 0.7498 0.9152; neighbours 4 S at 2.39–2.56 Å
Li ×1 at 0.2570 0.2369 0.0121; neighbours 4 S at 2.42–2.58 Å
Li ×1 at 0.7506 0.2622 0.4900; neighbours 4 S at 2.43–2.57 Å
Li ×1 at 0.2149 0.7698 0.6050; neighbours 5 S at 2.39–2.74 Å
Li ×1 at 0.7554 0.7699 0.6501; neighbours 4 S at 2.43–2.57 Å
Sn ×1 at 0.0151 0.5021 0.1862; neighbours 4 S at 2.34–2.41 Å
Sn ×1 at 0.4958 0.0005 0.8135; neighbours 4 S at 2.37–2.40 Å
P ×1 at 0.0085 0.0246 0.5044; neighbours 4 S at 2.02–2.06 Å
P ×1 at 0.5073 0.5012 0.9995; neighbours 4 S at 2.02–2.05 Å
P ×1 at 0.9948 0.5059 0.6855; neighbours 4 S at 2.04–2.06 Å
P ×1 at 0.5117 0.9974 0.3119; neighbours 4 S at 2.03–2.06 Å
S ×1 at 0.0272 0.8147 0.4380; neighbours 1 P at 2.04 Å, 4 Li at 2.38–2.91 Å
S ×1 at 0.9882 0.1956 0.3973; neighbours 1 P at 2.03 Å, 3 Li at 2.44–2.56 Å
S ×1 at 0.6994 0.4978 0.9059; neighbours 1 P at 2.05 Å, 4 Li at 2.44–2.90 Å
S ×1 at 0.3197 0.4818 0.9053; neighbours 1 P at 2.05 Å, 4 Li at 2.47–2.63 Å
S ×1 at 0.5106 0.3060 0.0896; neighbours 1 P at 2.05 Å, 4 Li at 2.49–2.78 Å
S ×1 at 0.4971 0.6900 0.0882; neighbours 1 P at 2.02 Å, 3 Li at 2.37–2.68 Å
S ×1 at 0.8056 0.0299 0.5884; neighbours 1 P at 2.06 Å, 4 Li at 2.43–2.91 Å
S ×1 at 0.1932 0.0432 0.5974; neighbours 1 P at 2.02 Å, 3 Li at 2.36–2.52 Å
S ×1 at 0.9960 0.7147 0.0656; neighbours 4 Li at 2.37–2.53 Å, 1 Sn at 2.41 Å
S ×1 at 0.0026 0.2764 0.0857; neighbours 1 Sn at 2.37 Å, 3 Li at 2.41–2.47 Å
S ×1 at 0.7969 0.5004 0.6006; neighbours 1 P at 2.05 Å, 3 Li at 2.47–2.88 Å
S ×1 at 0.1860 0.4908 0.5927; neighbours 1 P at 2.04 Å, 3 Li at 2.41–2.49 Å
S ×1 at 0.5086 0.2035 0.3879; neighbours 1 P at 2.06 Å, 4 Li at 2.48–2.57 Å
S ×1 at 0.5043 0.8214 0.4165; neighbours 1 P at 2.03 Å, 3 Li at 2.45–2.53 Å
S ×1 at 0.7308 0.0085 0.9077; neighbours 1 Sn at 2.39 Å, 4 Li at 2.39–2.60 Å
S ×1 at 0.2791 0.9907 0.9271; neighbours 1 Sn at 2.37 Å, 4 Li at 2.43–2.77 Å
S ×1 at 0.0058 0.3313 0.7916; neighbours 1 P at 2.04 Å, 3 Li at 2.38–2.48 Å
S ×1 at 0.9990 0.7159 0.7563; neighbours 1 P at 2.06 Å, 4 Li at 2.49–2.73 Å
S ×1 at 0.2284 0.5110 0.2957; neighbours 1 Sn at 2.34 Å, 3 Li at 2.36–2.54 Å
S ×1 at 0.7916 0.5292 0.2952; neighbours 4 Li at 2.38–2.75 Å, 1 Sn at 2.39 Å
S ×1 at 0.4782 0.7788 0.7063; neighbours 1 Sn at 2.40 Å, 4 Li at 2.50–2.64 Å
S ×1 at 0.5098 0.2161 0.6994; neighbours 1 Sn at 2.38 Å, 4 Li at 2.40–2.56 Å
S ×1 at 0.3170 0.9994 0.2231; neighbours 1 P at 2.05 Å, 4 Li at 2.48–2.84 Å
S ×1 at 0.7071 0.9874 0.2229; neighbours 1 P at 2.04 Å, 4 Li at 2.48–2.69 Å
Volume 488.1 Å³ per formula unit, formation energy -2713 kJ/mol

---

Ho12Co5Bi
Space group Immm (No. 71), 36 atoms in the conventional cell
Cell: a = 9.256 Å, b = 9.271 Å, c = 9.864 Å
Ho ×8 at 0.2168 0.8166 0.0000; neighbours 4 Co at 2.86–3.14 Å, 10 Ho at 3.37–4.01 Å, 1 Bi at 3.55 Å
Ho ×8 at 0.1921 0.0000 0.6871; neighbours 3 Co at 2.65–2.83 Å, 10 Ho at 3.35–3.69 Å, 1 Bi at 3.39 Å
Ho ×8 at 0.5000 0.8053 0.7850; neighbours 3 Co at 2.67–3.30 Å, 1 Bi at 3.34 Å, 12 Ho at 3.35–4.79 Å
Co ×4 at 0.5000 0.6303 0.0000; neighbours 2 Co at 2.42–3.43 Å, 8 Ho at 2.67–3.14 Å
Co ×4 at 0.0000 0.0000 0.1131; neighbours 1 Co at 2.23 Å, 8 Ho at 2.65–3.30 Å
Co ×2 at 0.0000 0.5000 0.5000; neighbours 8 Ho at 2.79–3.12 Å, 2 Co at 3.43 Å
Bi ×2 at 0.0000 0.5000 0.0000; neighbours 12 Ho at 3.34–3.55 Å
Volume 423.2 Å³ per formula unit, formation energy -517 kJ/mol

---

K2OsH4O6
Space group P1 (No. 1), 13 atoms in the conventional cell
Cell: a = 5.515 Å, b = 5.775 Å, c = 6.034 Å, α = 114.92 °, β = 113.43 °, γ = 96.79 °
K ×1 at 0.2647 0.7839 0.5531; neighbours 10 O at 2.67–3.31 Å
K ×1 at 0.7151 0.2305 0.4474; neighbours 10 O at 2.67–3.28 Å
H ×1 at 0.0789 0.5606 0.9992; neighbours 1 O at 0.97 Å
H ×1 at 0.7694 0.1822 0.9994; neighbours 1 O at 0.97 Å
H ×1 at 0.1465 0.2323 0.0033; neighbours 1 O at 0.97 Å
H ×1 at 0.8909 0.8287 0.9972; neighbours 1 O at 0.97 Å
Os ×1 at 0.5133 0.5243 0.0001; neighbours 6 O at 1.75–2.07 Å
O ×1 at 0.7091 0.7135 0.3691; neighbours 1 Os at 1.75 Å, 4 K at 2.72–3.07 Å
O ×1 at 0.3431 0.3443 0.6311; neighbours 1 Os at 1.75 Å, 4 K at 2.72–3.07 Å
O ×1 at 0.2123 0.6865 0.9985; neighbours 1 H at 0.97 Å, 1 Os at 2.00 Å, 4 K at 3.03–3.11 Å
O ×1 at 0.8193 0.3510 0.0016; neighbours 1 H at 0.97 Å, 1 Os at 2.06 Å, 4 K at 2.90–3.31 Å
O ×1 at 0.3180 0.2155 0.0015; neighbours 1 H at 0.97 Å, 1 Os at 1.98 Å, 2 K at 2.67 Å
O ×1 at 0.7193 0.8467 0.9986; neighbours 1 H at 0.97 Å, 1 Os at 2.07 Å, 2 K at 2.69 Å
Volume 150.2 Å³ per formula unit, formation energy -1676 kJ/mol